## Crystal structure (calculated, machine-learned potential, ±0.7 kcal/mol per atom)

NiCr3P6O24
Space group P1 (No. 1), 34 atoms in the conventional cell
Cell: a = 8.037 Å, b = 8.046 Å, c = 8.400 Å, α = 118.12 °, β = 90.38 °, γ = 119.71 °
Cr ×1 at 0.8561 0.7132 0.5678
Cr ×1 at 0.6375 0.2731 0.9175
Cr ×1 at 0.3586 0.7260 0.0896
Ni ×1 at 0.1490 0.2953 0.4413
P ×1 at 0.2535 0.7769 0.7423
P ×1 at 0.9697 0.2228 0.7478
P ×1 at 0.5244 0.4976 0.7483
P ×1 at 0.4629 0.4943 0.2516
P ×1 at 0.0278 0.7890 0.2556
P ×1 at 0.7565 0.2212 0.2609
O ×1 at 0.6909 0.1952 0.0677
O ×1 at 0.4874 0.3646 0.0604
O ×1 at 0.0355 0.7093 0.7025
O ×1 at 0.8782 0.5712 0.0680
O ×1 at 0.3937 0.9991 0.7534
O ×1 at 0.2893 0.6081 0.5849
O ×1 at 0.9933 0.0345 0.7147
O ×1 at 0.7556 0.1523 0.7568
O ×1 at 0.6073 0.3714 0.7709
O ×1 at 0.6760 0.6790 0.4021
O ×1 at 0.3187 0.3140 0.2887
O ×1 at 0.0326 0.7550 0.4173
O ×1 at 0.9796 0.2677 0.5880
O ×1 at 0.6777 0.6768 0.7164
O ×1 at 0.3226 0.2986 0.5886
O ×1 at 0.3865 0.6298 0.2434
O ×1 at 0.2423 0.8455 0.2293
O ×1 at 0.0042 0.9740 0.2808
O ×1 at 0.7207 0.3890 0.4120
O ×1 at 0.6134 0.9921 0.2377
O ×1 at 0.1208 0.4386 0.9400
O ×1 at 0.9718 0.2877 0.2831
O ×1 at 0.4886 0.6186 0.9360
O ×1 at 0.3173 0.8183 0.9345
Volume 395.0 Å³ per formula unit, formation energy −1551 kcal/mol